Crystal structure (computed, from a machine-learned potential, ±0.03 eV/atom)

ZnMn3I8O24
Space group P1 (No. 1), 36 atoms in the conventional cell
Cell: a = 5.007 Å, b = 11.104 Å, c = 11.156 Å, α = 60.16 °, β = 89.86 °, γ = 89.82 °
Mn ×1 at 0.6519 0.2556 0.5047; neighbours 6 O at 2.14–2.17 Å
Mn ×1 at 0.1530 0.7443 0.9944; neighbours 6 O at 2.13–2.19 Å
Mn ×1 at 0.6521 0.2568 0.0047; neighbours 6 O at 2.14–2.19 Å
Zn ×1 at 0.1614 0.7449 0.4949; neighbours 6 O at 2.06–2.16 Å
I ×1 at 0.2241 0.9303 0.6512; neighbours 3 O at 1.81 Å
I ×1 at 0.7297 0.0657 0.3466; neighbours 3 O at 1.81 Å
I ×1 at 0.2267 0.9282 0.1577; neighbours 3 O at 1.81 Å
I ×1 at 0.7239 0.0685 0.8467; neighbours 3 O at 1.80 Å
I ×1 at 0.7395 0.6010 0.3207; neighbours 3 O at 1.81 Å
I ×1 at 0.2330 0.4048 0.6811; neighbours 3 O at 1.81 Å
I ×1 at 0.2371 0.4001 0.1837; neighbours 3 O at 1.81 Å
I ×1 at 0.7373 0.6019 0.8132; neighbours 3 O at 1.81 Å
O ×1 at 0.4357 0.0741 0.0463; neighbours 1 I at 1.81 Å, 1 Mn at 2.14 Å
O ×1 at 0.9317 0.9230 0.9601; neighbours 1 I at 1.80 Å, 1 Mn at 2.13 Å
O ×1 at 0.3946 0.8742 0.3209; neighbours 1 I at 1.82 Å, 1 Zn at 2.10 Å
O ×1 at 0.8904 0.1184 0.6842; neighbours 1 I at 1.81 Å, 1 Mn at 2.17 Å
O ×1 at 0.3930 0.8788 0.8134; neighbours 1 I at 1.81 Å, 1 Mn at 2.18 Å
O ×1 at 0.8979 0.1195 0.1835; neighbours 1 I at 1.81 Å, 1 Mn at 2.19 Å
O ×1 at 0.9172 0.6056 0.1770; neighbours 1 I at 1.81 Å, 1 Mn at 2.19 Å
O ×1 at 0.4148 0.3981 0.8244; neighbours 1 I at 1.81 Å, 1 Mn at 2.19 Å
O ×1 at 0.9394 0.7232 0.3442; neighbours 1 I at 1.81 Å, 1 Zn at 2.13 Å
O ×1 at 0.4303 0.2815 0.6574; neighbours 1 I at 1.81 Å, 1 Mn at 2.17 Å
O ×1 at 0.3842 0.8044 0.1185; neighbours 1 I at 1.82 Å, 1 Mn at 2.15 Å
O ×1 at 0.8807 0.1952 0.8812; neighbours 1 I at 1.81 Å, 1 Mn at 2.14 Å
O ×1 at 0.4173 0.3974 0.3255; neighbours 1 I at 1.81 Å, 1 Mn at 2.17 Å
O ×1 at 0.9203 0.6074 0.6704; neighbours 1 I at 1.81 Å, 1 Zn at 2.16 Å
O ×1 at 0.3707 0.5596 0.0438; neighbours 1 I at 1.81 Å, 1 Mn at 2.14 Å
O ×1 at 0.8722 0.4415 0.9519; neighbours 1 I at 1.81 Å, 1 Mn at 2.14 Å
O ×1 at 0.4360 0.2758 0.1622; neighbours 1 I at 1.81 Å, 1 Mn at 2.16 Å
O ×1 at 0.9331 0.7247 0.8377; neighbours 1 I at 1.81 Å, 1 Mn at 2.17 Å
O ×1 at 0.3810 0.8043 0.6143; neighbours 1 I at 1.82 Å, 1 Zn at 2.07 Å
O ×1 at 0.8850 0.1907 0.3842; neighbours 1 I at 1.82 Å, 1 Mn at 2.15 Å
O ×1 at 0.4327 0.0759 0.5390; neighbours 1 I at 1.81 Å, 1 Mn at 2.14 Å
O ×1 at 0.9380 0.9195 0.4587; neighbours 1 I at 1.81 Å, 1 Zn at 2.09 Å
O ×1 at 0.8736 0.4393 0.4579; neighbours 1 I at 1.81 Å, 1 Mn at 2.15 Å
O ×1 at 0.3702 0.5660 0.5437; neighbours 1 I at 1.82 Å, 1 Zn at 2.06 Å
Volume 538.0 Å³ per formula unit, formation energy -0.780 eV/atom


Crystal structures (±3 kJ/mol per atom)

Zn4MnI10O30
Space group P1 (No. 1), 90 atoms in the conventional cell
Cell: a = 5.069 Å, b = 9.470 Å, c = 27.475 Å, α = 90.39 °, β = 90.12 °, γ = 90.17 °
Mn: neighbours 6 O at 2.12–2.18 Å
Zn: neighbours 6 O at 2.04–2.17 Å
I: neighbours 3 O at 1.80 Å
O: neighbours 1 I at 1.80 Å, 0 to 1 Zn at 2.04–2.17 Å, 0 to 1 Mn at 2.12–2.18 Å
Volume 659.4 Å³ per formula unit, formation energy −3144 kJ/mol

---

Tb7MnI12
Space group R-3 (No. 148), 60 atoms in the conventional cell
Cell: a = 15.314 Å, c = 10.555 Å
Tb ×18 at 0.8415 0.9556 0.8582; neighbours 5 I at 3.08–3.30 Å
Tb ×3 at 0.0000 0.0000 0.5000; neighbours 6 I at 3.04 Å
Mn ×3 at 0.3333 0.6667 0.6667
I ×18 at 0.6491 0.9030 0.6705; neighbours 3 Tb at 3.08–3.30 Å
I ×18 at 0.9480 0.1324 0.6612; neighbours 3 Tb at 3.04–3.15 Å
Volume 714.6 Å³ per formula unit, formation energy −2543 kJ/mol
Same arrangement of atoms: Er7FeI12, CoPr7I12, Tb7PtI12, Tb7RhI12

---

Mo3I
Space group Fm-3m (No. 225), 16 atoms in the conventional cell
Cell: a = 6.449 Å
Mo ×8 at 0.7500 0.2500 0.2500; neighbours 4 Mo at 2.79 Å, 4 I at 2.79 Å
Mo ×4 at 0.0000 0.0000 0.0000; neighbours 8 Mo at 2.79 Å, 6 I at 3.22 Å
I ×4 at 0.5000 0.0000 0.0000; neighbours 14 Mo at 2.79–3.22 Å
Volume 67.1 Å³ per formula unit, formation energy 377 kJ/mol
Same arrangement of atoms: Mg3Gd, Li3Nb, NpAu3, Li3Pb

---

NdMoI4O15
Space group P2_1 (No. 4), 42 atoms in the conventional cell
Cell: a = 6.954 Å, b = 13.830 Å, c = 7.114 Å, β = 114.35 °
Nd ×2 at 0.9347 0.0578 0.5699; neighbours 8 O at 2.32–2.52 Å
Mo ×2 at 0.4216 0.2265 0.2216; neighbours 6 O at 1.71–2.21 Å
I ×2 at 0.4622 0.4704 0.2474; neighbours 3 O at 1.79–1.84 Å
I ×2 at 0.2366 0.3117 0.7064; neighbours 3 O at 1.78–1.84 Å
I ×2 at 0.8500 0.1912 0.0424; neighbours 3 O at 1.80–1.82 Å
I ×2 at 0.2555 0.9699 0.1301; neighbours 4 O at 1.80–2.20 Å
O ×2 at 0.5938 0.3517 0.2921; neighbours 1 I at 1.84 Å, 1 Mo at 2.05 Å
O ×2 at 0.6955 0.5424 0.3580; neighbours 1 I at 1.79 Å, 1 Nd at 2.42 Å
O ×2 at 0.3896 0.4703 0.4646; neighbours 1 I at 1.81 Å, 1 Nd at 2.48 Å
O ×2 at 0.2285 0.3124 0.9617; neighbours 1 I at 1.84 Å, 1 Mo at 2.14 Å
O ×2 at 0.0628 0.4111 0.5979; neighbours 1 I at 1.78 Å, 1 Nd at 2.36 Å
O ×2 at 0.0495 0.2165 0.5991; neighbours 1 I at 1.79 Å, 1 Nd at 2.32 Å
O ×2 at 0.5796 0.2143 0.0088; neighbours 1 I at 1.82 Å, 1 Mo at 2.21 Å
O ×2 at 0.7787 0.1256 0.8053; neighbours 1 I at 1.80 Å, 1 Nd at 2.52 Å
O ×2 at 0.9128 0.0912 0.2194; neighbours 1 I at 1.80 Å, 1 Nd at 2.48 Å
O ×2 at 0.4971 0.9653 0.0946; neighbours 1 I at 1.80 Å
O ×2 at 0.2559 0.8475 0.2237; neighbours 1 I at 1.82 Å
O ×2 at 0.0525 0.9554 0.8733; neighbours 1 I at 1.80 Å, 1 Nd at 2.42 Å
O ×2 at 0.2386 0.1257 0.0632; neighbours 1 Mo at 1.91 Å, 1 I at 2.20 Å
O ×2 at 0.6196 0.1566 0.3930; neighbours 1 Mo at 1.71 Å, 1 Nd at 2.44 Å
O ×2 at 0.2746 0.2641 0.3510; neighbours 1 Mo at 1.71 Å
Volume 311.6 Å³ per formula unit, formation energy −2087 kJ/mol

---

Rb2MoI6O18
Space group P-1 (No. 2), 27 atoms in the conventional cell
Cell: a = 7.568 Å, b = 7.588 Å, c = 7.638 Å, α = 96.95 °, β = 97.76 °, γ = 97.13 °
Rb ×2 at 0.8329 0.8335 0.8334; neighbours 12 O at 2.94–3.63 Å
Mo ×1 at 0.5000 0.5000 0.5000; neighbours 6 O at 1.97–2.05 Å
I ×2 at 0.2948 0.6603 0.8755; neighbours 3 O at 1.80–1.85 Å
I ×2 at 0.6593 0.8796 0.2933; neighbours 3 O at 1.79–1.86 Å
I ×2 at 0.8793 0.2937 0.6586; neighbours 3 O at 1.79–1.88 Å
O ×2 at 0.7115 0.0969 0.6079; neighbours 1 I at 1.80 Å, 1 Rb at 2.94 Å
O ×2 at 0.3090 0.8995 0.9266; neighbours 1 I at 1.80 Å, 2 Rb at 2.97–3.54 Å
O ×2 at 0.2916 0.5462 0.3354; neighbours 1 I at 1.88 Å, 1 Mo at 1.97 Å, 1 Rb at 2.99 Å
O ×2 at 0.4539 0.6719 0.7127; neighbours 1 I at 1.85 Å, 1 Mo at 2.05 Å, 1 Rb at 2.95 Å
O ×2 at 0.6092 0.7132 0.0974; neighbours 1 I at 1.80 Å, 1 Rb at 2.96 Å
O ×2 at 0.9000 0.9274 0.3165; neighbours 1 I at 1.79 Å, 2 Rb at 2.98–3.63 Å
O ×2 at 0.0948 0.6082 0.7099; neighbours 1 I at 1.81 Å, 1 Rb at 2.95 Å
O ×2 at 0.9287 0.3128 0.8963; neighbours 1 I at 1.79 Å, 2 Rb at 2.97–3.58 Å
O ×2 at 0.3385 0.2859 0.5462; neighbours 1 I at 1.86 Å, 1 Mo at 2.00 Å, 1 Rb at 2.99 Å
Volume 427.0 Å³ per formula unit, formation energy −1994 kJ/mol

---

SmMoI4O15
Space group P2_1 (No. 4), 42 atoms in the conventional cell
Cell: a = 6.924 Å, b = 13.777 Å, c = 7.081 Å, β = 114.42 °
Sm ×2 at 0.0676 0.9422 0.4306; neighbours 8 O at 2.30–2.50 Å
Mo ×2 at 0.5781 0.7732 0.7775; neighbours 6 O at 1.71–2.21 Å
I ×2 at 0.5351 0.5287 0.7517; neighbours 3 O at 1.79–1.84 Å
I ×2 at 0.7644 0.6887 0.2949; neighbours 3 O at 1.78–1.84 Å
I ×2 at 0.1490 0.8092 0.9560; neighbours 3 O at 1.80–1.82 Å
I ×2 at 0.7469 0.0307 0.8705; neighbours 4 O at 1.80–2.20 Å
O ×2 at 0.4036 0.6481 0.7062; neighbours 1 I at 1.84 Å, 1 Mo at 2.05 Å
O ×2 at 0.3003 0.4566 0.6404; neighbours 1 I at 1.79 Å, 1 Sm at 2.39 Å
O ×2 at 0.6078 0.5285 0.5331; neighbours 1 I at 1.82 Å, 1 Sm at 2.46 Å
O ×2 at 0.7720 0.6867 0.0381; neighbours 1 I at 1.84 Å, 1 Mo at 2.14 Å
O ×2 at 0.9380 0.5887 0.4058; neighbours 1 I at 1.78 Å, 1 Sm at 2.34 Å
O ×2 at 0.9535 0.7840 0.4014; neighbours 1 I at 1.79 Å, 1 Sm at 2.30 Å
O ×2 at 0.4212 0.7863 0.9915; neighbours 1 I at 1.82 Å, 1 Mo at 2.21 Å
O ×2 at 0.2208 0.8746 0.1949; neighbours 1 I at 1.80 Å, 1 Sm at 2.50 Å
O ×2 at 0.0879 0.9101 0.7791; neighbours 1 I at 1.80 Å, 1 Sm at 2.45 Å
O ×2 at 0.5044 0.0347 0.9064; neighbours 1 I at 1.80 Å
O ×2 at 0.7464 0.1541 0.7792; neighbours 1 I at 1.82 Å
O ×2 at 0.9504 0.0442 0.1296; neighbours 1 I at 1.80 Å, 1 Sm at 2.40 Å
O ×2 at 0.7632 0.8738 0.9359; neighbours 1 Mo at 1.91 Å, 1 I at 2.20 Å
O ×2 at 0.3790 0.8437 0.6058; neighbours 1 Mo at 1.71 Å, 1 Sm at 2.41 Å
O ×2 at 0.7252 0.7350 0.6472; neighbours 1 Mo at 1.72 Å
Volume 307.5 Å³ per formula unit, formation energy −2086 kJ/mol

---

MoS2I2
Space group P-1 (No. 2), 10 atoms in the conventional cell
Cell: a = 6.659 Å, b = 6.733 Å, c = 7.417 Å, α = 107.88 °, β = 101.53 °, γ = 110.75 °
Mo ×2 at 0.1473 0.9003 0.9714; neighbours 4 S at 2.40–2.43 Å, 3 I at 2.77–2.85 Å, 1 Mo at 2.77 Å
S ×2 at 0.8672 0.8969 0.7060; neighbours 1 S at 2.04 Å, 2 Mo at 2.40 Å
S ×2 at 0.7374 0.6868 0.8443; neighbours 1 S at 2.04 Å, 2 Mo at 2.40–2.43 Å
I ×2 at 0.1043 0.4609 0.7603; neighbours 1 Mo at 2.77 Å
I ×2 at 0.5557 0.9523 0.2362; neighbours 2 Mo at 2.83–2.85 Å
Volume 138.8 Å³ per formula unit, formation energy −162 kJ/mol

---

Mo3TeSe7I6
Space group P2_1/c (No. 14), 68 atoms in the conventional cell
Cell: a = 10.287 Å, b = 12.964 Å, c = 17.174 Å, β = 112.30 °
Te ×4 at 0.4153 0.2733 0.1611; neighbours 3 I at 2.75–3.16 Å, 1 Mo at 2.77 Å
Mo ×4 at 0.0672 0.8588 0.2304; neighbours 5 Se at 2.48–2.62 Å, 2 Mo at 2.76 Å, 2 I at 2.84–2.86 Å
Mo ×4 at 0.3116 0.7171 0.7209; neighbours 5 Se at 2.48–2.61 Å, 2 Mo at 2.74–2.76 Å, 1 Te at 2.77 Å, 1 I at 2.84 Å
Mo ×4 at 0.1066 0.8518 0.7218; neighbours 5 Se at 2.49–2.60 Å, 2 Mo at 2.74–2.77 Å, 2 I at 2.81–2.87 Å
Se ×4 at 0.2863 0.5239 0.7531; neighbours 1 Se at 2.34 Å, 2 Mo at 2.60–2.62 Å
Se ×4 at 0.2448 0.7578 0.3442; neighbours 3 Mo at 2.48 Å
Se ×4 at 0.1039 0.2769 0.7486; neighbours 1 Se at 2.34 Å, 2 Mo at 2.59–2.61 Å
Se ×4 at 0.1573 0.5858 0.6176; neighbours 1 Se at 2.34 Å, 2 Mo at 2.54 Å
Se ×4 at 0.9002 0.7557 0.6169; neighbours 1 Se at 2.34 Å, 2 Mo at 2.53 Å
Se ×4 at 0.6506 0.4162 0.7728; neighbours 1 Se at 2.33 Å, 2 Mo at 2.60 Å
Se ×4 at 0.1959 0.6568 0.1019; neighbours 1 Se at 2.33 Å, 2 Mo at 2.53–2.56 Å
I ×4 at 0.9611 0.4688 0.1339; neighbours 2 Mo at 2.84–2.87 Å
I ×4 at 0.5978 0.5783 0.9557; neighbours 1 Te at 2.75 Å
I ×4 at 0.1479 0.5056 0.3524; neighbours 2 Mo at 2.81–2.86 Å
I ×4 at 0.5840 0.6076 0.4404; neighbours 1 Te at 2.77 Å
I ×4 at 0.9744 0.7066 0.4564
I ×4 at 0.5112 0.8187 0.1463; neighbours 1 Mo at 2.84 Å, 1 Te at 3.16 Å
Volume 529.8 Å³ per formula unit, formation energy −660 kJ/mol